# Relaxed crystal structure (calculated, ±0.03 eV per atom)

### MgFe4As2O11
Space group P1 (No. 1), 18 atoms in the conventional cell
Cell: a = 5.198 Å, b = 6.433 Å, c = 6.861 Å, α = 109.07 °, β = 103.69 °, γ = 98.63 °
Mg ×1 at 0.8016 0.6372 0.7228; neighbours 5 O at 1.93–2.24 Å
Fe ×1 at 0.1382 0.7759 0.0992; neighbours 5 O at 1.94–2.32 Å
Fe ×1 at 0.8906 0.2279 0.9670; neighbours 6 O at 1.83–2.45 Å
Fe ×1 at 0.6430 0.6129 0.2269; neighbours 6 O at 2.04–2.16 Å
Fe ×1 at 0.3344 0.3586 0.7637; neighbours 6 O at 1.96–2.15 Å
As ×1 at 0.3134 0.8156 0.5980; neighbours 4 O at 1.67–1.70 Å
As ×1 at 0.6966 0.1782 0.3917; neighbours 4 O at 1.67–1.70 Å
O ×1 at 0.7213 0.5100 0.9377; neighbours 4 Fe at 1.98–2.32 Å, 1 Mg at 2.00 Å
O ×1 at 0.2310 0.4537 0.0302; neighbours 4 Fe at 1.96–2.13 Å
O ×1 at 0.9617 0.9552 0.9561; neighbours 2 Fe at 1.83–1.94 Å, 1 Mg at 2.04 Å
O ×1 at 0.9419 0.1961 0.6128; neighbours 1 As at 1.69 Å, 2 Fe at 1.99–2.45 Å
O ×1 at 0.0653 0.8002 0.3849; neighbours 1 As at 1.67 Å, 2 Fe at 2.04–2.16 Å
O ×1 at 0.4833 0.3166 0.5013; neighbours 1 As at 1.69 Å, 1 Fe at 2.08 Å, 1 Mg at 2.24 Å
O ×1 at 0.1932 0.6397 0.7123; neighbours 1 As at 1.70 Å, 1 Mg at 2.05 Å, 1 Fe at 2.15 Å
O ×1 at 0.8098 0.3321 0.2559; neighbours 1 As at 1.70 Å, 2 Fe at 2.04–2.16 Å
O ×1 at 0.4511 0.0813 0.7862; neighbours 1 As at 1.69 Å, 2 Fe at 2.01–2.21 Å
O ×1 at 0.5468 0.9147 0.2123; neighbours 1 As at 1.67 Å, 2 Fe at 2.03–2.10 Å
O ×1 at 0.5768 0.7357 0.5210; neighbours 1 As at 1.67 Å, 1 Mg at 1.93 Å, 1 Fe at 2.05 Å
Volume 204.1 Å³ per formula unit, formation energy −30.39 eV per formula unit

---

# Relaxed crystal structures (±0.05 eV/atom)

Mg6TiBO8
Space group Amm2 (No. 38), 32 atoms in the conventional cell
Cell: a = 8.668 Å, b = 6.032 Å, c = 5.843 Å
Mg ×2 at 0.0000 0.0000 0.5095
Mg ×2 at 0.5000 0.0000 0.5434
Mg ×8 at 0.2667 0.2508 0.2612
Ti ×2 at 0.0000 0.0000 0.0099
B ×2 at 0.5000 0.0000 0.0105
O ×4 at 0.2217 0.0000 0.0136
O ×4 at 0.2562 0.0000 0.5090
O ×4 at 0.0000 0.2510 0.2604
O ×4 at 0.5000 0.6873 0.6579
Volume 152.8 Å³ per formula unit, formation energy -2.727 eV/atom

Mg2NbN3
Space group C2/c (No. 15), 24 atoms in the conventional cell
Cell: a = 9.471 Å, b = 6.135 Å, c = 5.686 Å, β = 117.84 °
Mg ×8 at 0.6652 0.4191 0.5771
Nb ×4 at 0.0000 0.4105 0.2500
N ×4 at 0.0000 0.0993 0.2500
N ×8 at 0.8435 0.5694 0.9262
Volume 73.0 Å³ per formula unit, formation energy -1.111 eV/atom